Relaxed crystal structures (computed, ±0.7 kcal/mol per atom)

Tl2Ba2Ca2Co3O10
Space group Imm2 (No. 44), 38 atoms in the conventional cell
Cell: a = 3.832 Å, b = 36.064 Å, c = 3.863 Å
Ba ×4 at 0.0000 0.6430 0.9443; neighbours 9 O at 2.78–2.96 Å
Ca ×4 at 0.5000 0.9552 0.4433; neighbours 8 O at 2.44–2.52 Å
Tl ×4 at 0.5000 0.7189 0.3858; neighbours 4 O at 2.08–2.34 Å
Co ×4 at 0.0000 0.9131 0.9438; neighbours 4 O at 1.92–1.93 Å
Co ×2 at 0.0000 0.0000 0.9431; neighbours 4 O at 1.92–1.93 Å
O ×4 at 0.5000 0.9136 0.9435; neighbours 2 Co at 1.92 Å, 2 Ca at 2.45 Å, 2 Ba at 2.81 Å
O ×4 at 0.0000 0.8382 0.9537; neighbours 1 Tl at 2.08 Å, 4 Ba at 2.78–2.83 Å
O ×4 at 0.0000 0.9134 0.4438; neighbours 2 Co at 1.93 Å, 2 Ca at 2.44 Å, 2 Ba at 2.79 Å
O ×4 at 0.5000 0.7757 0.5421; neighbours 3 Tl at 2.13–2.34 Å, 1 Ba at 2.96 Å
O ×2 at 0.0000 0.0000 0.4431; neighbours 2 Co at 1.93 Å, 4 Ca at 2.51 Å
O ×2 at 0.5000 0.0000 0.9431; neighbours 2 Co at 1.92 Å, 4 Ca at 2.52 Å
Volume 267.0 Å³ per formula unit, formation energy -835 kcal/mol

Tl2Ba2Ca3Co4O12
Space group Imm2 (No. 44), 46 atoms in the conventional cell
Cell: a = 3.836 Å, b = 42.395 Å, c = 3.860 Å
Ba ×4 at 0.0000 0.6591 0.0051; neighbours 9 O at 2.78–2.96 Å
Ca ×4 at 0.0000 0.5758 0.0032; neighbours 8 O at 2.43–2.54 Å
Ca ×2 at 0.5000 0.0000 0.5024; neighbours 8 O at 2.48 Å
Tl ×4 at 0.5000 0.7235 0.5661; neighbours 4 O at 2.08–2.34 Å
Co ×4 at 0.5000 0.5373 0.5025; neighbours 4 O at 1.92 Å
Co ×4 at 0.0000 0.8887 0.0037; neighbours 4 O at 1.92 Å
O ×4 at 0.0000 0.8890 0.5037; neighbours 2 Co at 1.93 Å, 2 Ca at 2.43 Å, 2 Ba at 2.80 Å
O ×4 at 0.5000 0.5372 0.0024; neighbours 2 Co at 1.93 Å, 4 Ca at 2.48–2.52 Å
O ×4 at 0.0000 0.7282 0.9098; neighbours 3 Tl at 2.13–2.34 Å, 1 Ba at 2.96 Å
O ×4 at 0.5000 0.9630 0.0024; neighbours 2 Co at 1.92 Å, 4 Ca at 2.49–2.54 Å
O ×4 at 0.0000 0.6109 0.5038; neighbours 2 Co at 1.92 Å, 2 Ca at 2.44 Å, 2 Ba at 2.80 Å
O ×4 at 0.0000 0.8250 0.9963; neighbours 1 Tl at 2.08 Å, 4 Ba at 2.78–2.83 Å
Volume 313.9 Å³ per formula unit, formation energy -1034 kcal/mol